Crystal structure (computed, from a machine-learned potential, ±0.03 eV per atom)

Sr2MnTiO6
Space group P4/mmm (No. 123), 10 atoms in the conventional cell
Cell: a = 3.845 Å, c = 7.657 Å
Sr ×2; neighbours 12 O at 2.68–2.74 Å
Ti ×1; neighbours 6 O at 1.92–1.95 Å
Mn ×1; neighbours 6 O at 1.88–1.92 Å
O ×2; neighbours 1 Mn at 1.88 Å, 1 Ti at 1.95 Å, 4 Sr at 2.72 Å
O ×2; neighbours 2 Ti at 1.92 Å, 4 Sr at 2.74 Å
O ×2; neighbours 2 Mn at 1.92 Å, 4 Sr at 2.68 Å
Volume 113.2 Å³ per formula unit, formation energy -30.04 eV per formula unit